## Relaxed crystal structures (calculated, from a machine-learned potential, ±0.07 eV/atom)

UH5Se2O10
Space group Pnma (No. 62), 72 atoms in the conventional cell
Cell: a = 9.911 Å, b = 11.741 Å, c = 8.198 Å
U ×4 at 0.2260 0.7500 0.5802
H ×4 at 0.5715 0.7500 0.2361
H ×4 at 0.2902 0.7500 0.1972
H ×4 at 0.0198 0.7500 0.3303
H ×8 at 0.4955 0.0417 0.6680
Se ×8 at 0.1994 0.9728 0.8947
O ×4 at 0.0558 0.7500 0.6409
O ×8 at 0.3665 0.4178 0.5551
O ×8 at 0.4227 0.9782 0.2670
O ×8 at 0.2822 0.8818 0.7839
O ×4 at 0.3972 0.7500 0.5225
O ×8 at 0.1988 0.9217 0.4345
Volume 238.5 Å³ per formula unit, formation energy -1.074 eV/atom

ZnUH5Se2O10
Space group P2_1/c (No. 14), 76 atoms in the conventional cell
Cell: a = 8.694 Å, b = 11.765 Å, c = 10.255 Å, β = 106.91 °
U ×4 at 0.5868 0.4859 0.2861
Zn ×4 at 0.8896 0.1214 0.6059
H ×4 at 0.0171 0.5229 0.4833
H ×4 at 0.5772 0.1594 0.4971
H ×4 at 0.8990 0.7954 0.5952
H ×4 at 0.7989 0.4722 0.1663
H ×4 at 0.5946 0.2192 0.4820
Se ×4 at 0.7737 0.1904 0.2758
Se ×4 at 0.7484 0.7885 0.2139
O ×4 at 0.7142 0.6634 0.2634
O ×4 at 0.6176 0.1127 0.2036
O ×4 at 0.4725 0.4599 0.1165
O ×4 at 0.1238 0.7148 0.3317
O ×4 at 0.8674 0.8638 0.3332
O ×4 at 0.1025 0.6294 0.0898
O ×4 at 0.5863 0.8590 0.1440
O ×4 at 0.8273 0.7709 0.0812
O ×4 at 0.7163 0.3105 0.3253
O ×4 at 0.6844 0.5067 0.4593
Volume 250.9 Å³ per formula unit, formation energy -1.147 eV/atom

V2H10Se2O13
Space group C2/c (No. 15), 108 atoms in the conventional cell
Cell: a = 18.571 Å, b = 6.262 Å, c = 10.522 Å, β = 115.85 °
V ×8 at 0.6374 0.3023 0.6042
H ×8 at 0.5164 0.1691 0.3793
H ×8 at 0.9730 0.8120 0.4489
H ×8 at 0.6343 0.4736 0.3509
H ×8 at 0.6886 0.2729 0.3792
H ×8 at 0.5450 0.1006 0.7652
Se ×8 at 0.7998 0.2904 0.8884
O ×8 at 0.8556 0.5086 0.9549
O ×8 at 0.7565 0.3394 0.7104
O ×8 at 0.8751 0.1201 0.9059
O ×8 at 0.5242 0.2891 0.4447
O ×8 at 0.6179 0.2675 0.7381
O ×8 at 0.6657 0.3722 0.4234
O ×4 at 0.5000 0.0078 0.7500
Volume 275.3 Å³ per formula unit, formation energy -1.385 eV/atom

YH5Se2O8
Space group P2_12_12_1 (No. 19), 64 atoms in the conventional cell
Cell: a = 6.551 Å, b = 6.883 Å, c = 16.068 Å
Y ×4 at 0.1248 0.3872 0.2835
H ×4 at 0.1857 0.4154 0.5846
H ×4 at 0.0502 0.2388 0.6026
H ×4 at 0.8894 0.7410 0.0401
H ×4 at 0.0286 0.0769 0.3992
H ×4 at 0.8068 0.8306 0.5458
Se ×4 at 0.8666 0.6817 0.4217
Se ×4 at 0.6544 0.3824 0.2272
O ×4 at 0.0310 0.6081 0.7992
O ×4 at 0.4009 0.4057 0.9000
O ×4 at 0.8138 0.5640 0.2591
O ×4 at 0.6443 0.1161 0.8623
O ×4 at 0.0664 0.2934 0.9842
O ×4 at 0.8098 0.2062 0.2649
O ×4 at 0.3869 0.8071 0.9022
O ×4 at 0.4040 0.6774 0.0579
Volume 181.1 Å³ per formula unit, formation energy -1.560 eV/atom

ZnH6Se2O8
Space group P2_1/c (No. 14), 34 atoms in the conventional cell
Cell: a = 7.098 Å, b = 6.877 Å, c = 8.366 Å, β = 119.26 °
Zn ×2 at 0.5000 0.5000 0.0000
H ×4 at 0.2930 0.3350 0.4149
H ×4 at 0.0040 0.5251 0.2382
H ×4 at 0.6165 0.7849 0.8782
Se ×4 at 0.8257 0.2710 0.8784
O ×4 at 0.2171 0.9228 0.2550
O ×4 at 0.3037 0.2303 0.4971
O ×4 at 0.1536 0.5440 0.2615
O ×4 at 0.5790 0.3309 0.8372
Volume 178.1 Å³ per formula unit, formation energy -1.135 eV/atom

ZnH12SeO10
Space group P4_12_12 (No. 92), 96 atoms in the conventional cell
Cell: a = 6.907 Å, c = 18.405 Å
Zn ×4 at 0.2186 0.2186 0.0000
H ×8 at 0.7162 0.0090 0.3852
H ×8 at 0.5234 0.9962 0.4332
H ×8 at 0.6216 0.4653 0.4367
H ×8 at 0.0905 0.8594 0.0404
H ×8 at 0.8447 0.4269 0.4523
H ×8 at 0.0737 0.7448 0.4044
Se ×4 at 0.7137 0.7137 0.0000
O ×8 at 0.3256 0.0522 0.4956
O ×8 at 0.3772 0.3875 0.4272
O ×8 at 0.6330 0.9228 0.4140
O ×8 at 0.1801 0.9631 0.0530
O ×8 at 0.2507 0.4743 0.9412
Volume 219.5 Å³ per formula unit, formation energy -1.150 eV/atom

* * *

## Relaxed crystal structures (±0.05 eV per atom)

### ZnH2SeO5
Space group C2/c (No. 15), 36 atoms in the conventional cell
Cell: a = 6.988 Å, b = 8.020 Å, c = 7.584 Å, β = 116.69 °
Zn ×4 at 0.7500 0.2500 0.5000; neighbours 6 O at 2.04–2.18 Å
H ×8 at 0.5800 0.5479 0.7019; neighbours 1 O at 0.99 Å
Se ×4 at 0.0000 0.4134 0.2500; neighbours 4 O at 1.63–1.64 Å
O ×8 at 0.0109 0.2988 0.0779; neighbours 1 Se at 1.63 Å, 1 Zn at 2.04 Å
O ×8 at 0.2150 0.5313 0.3457; neighbours 1 Se at 1.64 Å, 1 Zn at 2.06 Å
O ×4 at 0.0000 0.8792 0.2500; neighbours 2 H at 0.99 Å, 2 Zn at 2.18 Å
Volume 95.0 Å³ per formula unit, formation energy -10.77 eV per formula unit

### H2Si2O5
Space group C2 (No. 5), 36 atoms in the conventional cell
Cell: a = 16.090 Å, b = 4.922 Å, c = 6.069 Å, β = 111.86 °
Si ×4 at 0.4070 0.9740 0.0076; neighbours 4 O at 1.61 Å
Si ×4 at 0.0928 0.9516 0.6963; neighbours 4 O at 1.61 Å
H ×4 at 0.3438 0.7745 0.6434; neighbours 1 O at 0.98 Å
H ×4 at 0.2240 0.9900 0.6419; neighbours 1 O at 0.98 Å
O ×2 at 0.5000 0.0864 0.0000; neighbours 2 Si at 1.61 Å
O ×2 at 0.0000 0.8470 0.5000; neighbours 2 Si at 1.61 Å
O ×4 at 0.4304 0.7062 0.1705; neighbours 2 Si at 1.61 Å
O ×4 at 0.1362 0.7076 0.8816; neighbours 2 Si at 1.61 Å
O ×4 at 0.3332 0.9127 0.7464; neighbours 1 H at 0.98 Å, 1 Si at 1.62 Å
O ×4 at 0.1605 0.0407 0.5684; neighbours 1 H at 0.98 Å, 1 Si at 1.62 Å
Volume 111.5 Å³ per formula unit, formation energy -22.20 eV per formula unit